# Relaxed crystal structure (computed, ±3 kJ/mol per atom)

MgZnBi2TiO6
Space group P1 (No. 1), 11 atoms in the conventional cell
Cell: a = 3.344 Å, b = 5.092 Å, c = 10.424 Å, α = 98.82 °, β = 97.31 °, γ = 90.02 °
Mg ×1; neighbours 5 O at 1.98–2.15 Å
Ti ×1; neighbours 5 O at 1.77–2.11 Å
Zn ×1; neighbours 4 O at 1.90–2.10 Å
Bi ×1; neighbours 2 O at 2.22–2.73 Å
Bi ×1; neighbours 6 O at 2.12–2.66 Å
O ×1; neighbours 2 Mg at 2.11 Å, 1 Ti at 2.11 Å, 1 Bi at 2.22 Å
O ×1; neighbours 1 Zn at 1.90 Å, 2 Bi at 2.22 Å
O ×1; neighbours 2 Ti at 1.88 Å, 1 Mg at 1.98 Å, 1 Bi at 2.66 Å
O ×1; neighbours 2 Zn at 1.95 Å, 2 Bi at 2.12–2.73 Å
O ×1; neighbours 1 Ti at 1.92 Å, 1 Zn at 2.10 Å, 2 Bi at 2.44 Å
O ×1; neighbours 1 Ti at 1.77 Å, 2 Mg at 2.15 Å
Volume 173.9 Å³ per formula unit, formation energy -2070 kJ/mol